Crystal structures of CsSO3 (calculated, machine-learned potential, ±3 kJ/mol)

A) R3m, 96.7 Å³ per formula unit, relative energy 110.0 kJ/mol; a = 6.364 Å, c = 8.273 Å
   Cs (0.667, 0.333, 0.332): 12 O at 3.14–3.62 Å
   S (0.667, 0.333, 0.783): 3 O at 1.47 Å
   O (0.795, 0.205, 0.734): 1 S at 1.47 Å, 4 Cs at 3.14–3.62 Å
B) P6_3mc, 96.8 Å³ per formula unit, relative energy 0.0 kJ/mol; a = 6.267 Å, c = 11.378 Å
   Cs (0.667, 0.333, 0.239): 12 O at 3.17–3.69 Å
   Cs (0.000, 0.000, 0.997): 9 O at 3.11–3.23 Å
   S (0.333, 0.667, 0.220): 3 O at 1.45 Å, 1 S at 2.12 Å
   S (0.333, 0.667, 0.406): 3 O at 1.45 Å, 1 S at 2.12 Å
   O (0.407, 0.203, 0.690): 1 S at 1.45 Å, 3 Cs at 3.11–3.21 Å
   O (0.074, 0.537, 0.439): 1 S at 1.45 Å, 4 Cs at 3.17–3.69 Å

Crystal structures of CsSb (±7 meV/atom)

1) P2_12_12_1, 89.9 Å³ per formula unit, energy above the lowest 2 meV/atom; a = 7.286 Å, b = 7.506 Å, c = 13.149 Å
   Cs (0.591, 0.896, 0.584): 8 Sb at 3.75–4.72 Å, 10 Cs at 4.00–5.90 Å
   Cs (0.823, 0.332, 0.720): 8 Sb at 3.76–4.59 Å, 10 Cs at 4.00–6.08 Å
   Sb (0.589, 0.438, 0.471): 2 Sb at 2.86 Å, 7 Cs at 3.75–4.34 Å
   Sb (0.679, 0.827, 0.883): 2 Sb at 2.86 Å, 9 Cs at 3.76–4.72 Å

2) P2_1/c, 88.6 Å³ per formula unit, energy above the lowest 0 meV/atom; a = 15.019 Å, b = 7.262 Å, c = 14.161 Å, β = 113.4 °
   Cs (0.131, 0.381, 0.144): 7 Sb at 3.74–4.42 Å, 9 Cs at 4.22–5.27 Å
   Cs (0.388, 0.191, 0.025): 8 Sb at 3.77–4.56 Å, 10 Cs at 3.91–5.88 Å
   Cs (0.657, 0.417, 0.178): 8 Sb at 3.77–4.41 Å, 9 Cs at 3.91–5.50 Å
   Cs (0.852, 0.144, 0.037): 7 Sb at 3.75–4.54 Å, 9 Cs at 4.14–5.88 Å
   Sb (0.071, 0.870, 0.198): 2 Sb at 2.85–2.87 Å, 7 Cs at 3.75–4.42 Å
   Sb (0.093, 0.134, 0.357): 2 Sb at 2.85–2.87 Å, 8 Cs at 3.74–4.54 Å
   Sb (0.408, 0.427, 0.270): 2 Sb at 2.86–2.88 Å, 7 Cs at 3.77–4.41 Å
   Sb (0.573, 0.195, 0.370): 2 Sb at 2.86–2.88 Å, 8 Cs at 3.78–4.56 Å